Crystal structures (computed, from a machine-learned potential, ±5 kJ/mol per atom)

### V2O3F3
Space group P1 (No. 1), 24 atoms in the conventional cell
Cell: a = 5.132 Å, b = 5.134 Å, c = 13.052 Å, α = 89.37 °, β = 89.72 °, γ = 60.47 °
V ×1 at 0.9589 0.0278 0.5022; neighbours 3 O at 1.61–2.22 Å, 3 F at 1.88–2.05 Å
V ×1 at 0.9791 0.9844 0.0100; neighbours 3 O at 1.61–2.02 Å, 3 F at 1.93–2.06 Å
V ×1 at 0.6187 0.6720 0.8433; neighbours 3 O at 1.62–2.22 Å, 3 F at 1.89–1.94 Å
V ×1 at 0.3181 0.3681 0.6822; neighbours 3 O at 1.61–2.22 Å, 3 F at 1.88–2.04 Å
V ×1 at 0.6570 0.6774 0.3422; neighbours 3 O at 1.60–2.01 Å, 3 F at 1.95–2.02 Å
V ×1 at 0.3779 0.3009 0.1706; neighbours 3 O at 1.63–2.21 Å, 3 F at 1.89–1.97 Å
O ×1 at 0.5710 0.4128 0.7474; neighbours 2 V at 1.66–1.94 Å
O ×1 at 0.7919 0.3034 0.4179; neighbours 2 V at 1.65–1.95 Å
O ×1 at 0.5811 0.0119 0.2437; neighbours 2 V at 1.63–2.01 Å
O ×1 at 0.3296 0.7593 0.9148; neighbours 2 V at 1.62–2.02 Å
O ×1 at 0.6954 0.0742 0.5804; neighbours 2 V at 1.61–2.22 Å
O ×1 at 0.0135 0.5642 0.7457; neighbours 2 V at 1.61–2.22 Å
O ×1 at 0.3820 0.8797 0.4165; neighbours 2 V at 1.60–2.22 Å
O ×1 at 0.6199 0.2738 0.0803; neighbours 2 V at 1.66–1.94 Å
O ×1 at 0.0566 0.6988 0.0815; neighbours 2 V at 1.61–2.21 Å
F ×1 at 0.4202 0.9865 0.7410; neighbours 2 V at 1.91–1.94 Å
F ×1 at 0.2237 0.1064 0.0863; neighbours 2 V at 1.91–1.94 Å
F ×1 at 0.9160 0.3398 0.9176; neighbours 2 V at 1.89–2.06 Å
F ×1 at 0.1209 0.2215 0.5795; neighbours 2 V at 1.88–2.04 Å
F ×1 at 0.4114 0.5909 0.2485; neighbours 2 V at 1.89–1.96 Å
F ×1 at 0.9999 0.4315 0.2458; neighbours 2 V at 1.97–2.02 Å
F ×1 at 0.9565 0.7301 0.4157; neighbours 2 V at 1.92–1.95 Å
F ×1 at 0.7362 0.9369 0.9080; neighbours 2 V at 1.93 Å
F ×1 at 0.2646 0.6477 0.5787; neighbours 2 V at 1.88–2.05 Å
Volume 99.7 Å³ per formula unit, formation energy -2056 kJ/mol

---

### Mg6BSi
Space group Amm2 (No. 38), 16 atoms in the conventional cell
Cell: a = 4.108 Å, b = 8.287 Å, c = 8.751 Å
Mg ×4 at 0.5000 0.2495 0.3634; neighbours 1 B at 2.47 Å, 8 Mg at 2.94–3.09 Å, 2 Si at 3.01 Å
Mg ×4 at 0.0000 0.3239 0.6183; neighbours 2 B at 2.64 Å, 9 Mg at 2.92–3.25 Å
Mg ×2 at 0.0000 0.0000 0.8048; neighbours 2 Si at 2.65 Å, 9 Mg at 2.97–3.47 Å
Mg ×2 at 0.0000 0.0000 0.4088; neighbours 2 B at 2.69 Å, 2 Si at 2.72 Å, 9 Mg at 2.93–3.47 Å
Si ×2 at 0.5000 0.0000 0.6128; neighbours 8 Mg at 2.65–3.02 Å
B ×2 at 0.5000 0.0000 0.2098; neighbours 8 Mg at 2.47–2.69 Å
Volume 149.0 Å³ per formula unit, formation energy 175 kJ/mol

---

### RbPSe6
Space group Pca2_1 (No. 29), 32 atoms in the conventional cell
Cell: a = 11.733 Å, b = 6.811 Å, c = 11.276 Å
Rb ×4 at 0.3674 0.1896 0.6238; neighbours 12 Se at 3.41–4.04 Å
P ×4 at 0.1676 0.7761 0.8183; neighbours 4 Se at 2.16–2.30 Å
Se ×4 at 0.3648 0.5668 0.1789; neighbours 1 P at 2.16 Å, 2 Rb at 3.61–3.80 Å
Se ×4 at 0.0868 0.6763 0.9941; neighbours 1 P at 2.30 Å, 1 Se at 2.35 Å, 2 Rb at 3.66–3.83 Å
Se ×4 at 0.8982 0.7397 0.9352; neighbours 2 Se at 2.35–2.39 Å, 2 Rb at 3.56–3.80 Å
Se ×4 at 0.8722 0.0611 0.0153; neighbours 2 Se at 2.36–2.39 Å, 2 Rb at 3.41–3.51 Å
Se ×4 at 0.8567 0.2590 0.8447; neighbours 1 P at 2.25 Å, 1 Se at 2.36 Å, 1 Rb at 3.94 Å
Se ×4 at 0.1274 0.0817 0.7916; neighbours 1 P at 2.16 Å, 3 Rb at 3.47–4.04 Å
Volume 225.3 Å³ per formula unit, formation energy -314 kJ/mol

---

Li7CoMn4O12
Space group P-1 (No. 2), 24 atoms in the conventional cell
Cell: a = 2.866 Å, b = 8.043 Å, c = 9.585 Å, α = 65.60 °, β = 87.71 °, γ = 89.39 °
Li ×1 at 0.0000 0.0000 0.5000; neighbours 6 O at 2.06–2.25 Å
Li ×1 at 0.5000 0.5000 0.0000; neighbours 6 O at 2.03–2.12 Å
Li ×1 at 0.5000 0.0000 0.0000; neighbours 6 O at 2.00–2.09 Å
Li ×2 at 0.4841 0.8339 0.3285; neighbours 6 O at 1.98–2.13 Å
Li ×2 at 0.0183 0.3099 0.8384; neighbours 6 O at 1.99–2.30 Å
Mn ×2 at 0.0152 0.8420 0.8380; neighbours 6 O at 1.78–2.02 Å
Mn ×2 at 0.4952 0.3389 0.3311; neighbours 6 O at 1.89–2.13 Å
Co ×1 at 0.0000 0.5000 0.5000; neighbours 6 O at 1.93 Å
O ×2 at 0.5274 0.9012 0.6835; neighbours 3 Mn at 1.96–1.99 Å, 3 Li at 2.06–2.25 Å
O ×2 at 0.9593 0.4044 0.1719; neighbours 3 Mn at 1.89–2.11 Å, 3 Li at 2.04–2.26 Å
O ×2 at 0.9641 0.7359 0.5082; neighbours 2 Mn at 1.89–2.13 Å, 1 Co at 1.93 Å, 3 Li at 2.10–2.13 Å
O ×2 at 0.5012 0.2394 0.0183; neighbours 2 Mn at 1.90 Å, 4 Li at 2.00–2.14 Å
O ×2 at 0.5156 0.5709 0.3509; neighbours 2 Co at 1.93 Å, 1 Mn at 1.95 Å, 3 Li at 2.04–2.30 Å
O ×2 at 0.0061 0.0664 0.8305; neighbours 1 Mn at 1.78 Å, 5 Li at 1.98–2.09 Å
Volume 201.1 Å³ per formula unit, formation energy -4825 kJ/mol

LiY9Si6O26
Space group P3 (No. 143), 42 atoms in the conventional cell
Cell: a = 9.279 Å, c = 6.724 Å
Li ×1 at 0.0000 0.0000 0.0568; neighbours 3 O at 2.07 Å
Y ×3 at 0.5725 0.6708 0.2489; neighbours 7 O at 2.20–2.62 Å
Y ×3 at 0.0977 0.6648 0.7512; neighbours 8 O at 2.18–3.14 Å
Y ×1 at 0.6667 0.3333 0.5005; neighbours 9 O at 2.28–2.71 Å
Y ×1 at 0.6667 0.3333 0.9981; neighbours 9 O at 2.29–2.70 Å
Y ×1 at 0.0000 0.0000 0.5082; neighbours 9 O at 2.34–2.69 Å
Si ×3 at 0.3579 0.2928 0.2500; neighbours 4 O at 1.59–1.64 Å
Si ×3 at 0.3028 0.0393 0.7519; neighbours 4 O at 1.60–1.63 Å
O ×3 at 0.4300 0.4182 0.4408; neighbours 1 Si at 1.63 Å, 3 Y at 2.30–2.71 Å
O ×3 at 0.2587 0.9083 0.9324; neighbours 1 Si at 1.62 Å, 3 Y at 2.24–3.14 Å
O ×3 at 0.2395 0.9198 0.5560; neighbours 1 Si at 1.63 Å, 3 Y at 2.26–2.69 Å
O ×3 at 0.4288 0.4147 0.0578; neighbours 1 Si at 1.62 Å, 3 Y at 2.28–2.70 Å
O ×3 at 0.1605 0.1813 0.2537; neighbours 1 Si at 1.59 Å, 1 Li at 2.07 Å, 2 Y at 2.34–2.62 Å
O ×3 at 0.5036 0.1611 0.7486; neighbours 1 Si at 1.63 Å, 3 Y at 2.28–2.74 Å
O ×3 at 0.4626 0.1940 0.2497; neighbours 1 Si at 1.64 Å, 3 Y at 2.35–2.38 Å
O ×3 at 0.2084 0.1444 0.7483; neighbours 1 Si at 1.60 Å, 2 Y at 2.32–2.36 Å
O ×1 at 0.3333 0.6667 0.2421; neighbours 3 Y at 2.20 Å
O ×1 at 0.3333 0.6667 0.7261; neighbours 3 Y at 2.18 Å
Volume 501.4 Å³ per formula unit, formation energy -14915 kJ/mol

La6BN3O6
Space group Cmcm (No. 63), 64 atoms in the conventional cell
Cell: a = 3.648 Å, b = 24.929 Å, c = 10.931 Å
La ×4 at 0.0000 0.9518 0.7500; neighbours 4 O at 2.38–2.99 Å, 4 N at 2.72 Å
La ×8 at 0.0000 0.8129 0.5687; neighbours 4 O at 2.40–2.63 Å, 4 N at 2.71–2.73 Å
La ×8 at 0.0000 0.5678 0.9333; neighbours 5 O at 2.34–2.59 Å, 1 N at 2.44 Å
La ×4 at 0.0000 0.8010 0.2500; neighbours 6 O at 2.44–2.56 Å, 1 N at 2.53 Å
B ×4 at 0.0000 0.6407 0.2500; neighbours 3 N at 1.47 Å
N ×4 at 0.0000 0.6996 0.2500; neighbours 1 B at 1.47 Å, 5 La at 2.53–2.71 Å
N ×8 at 0.0000 0.6109 0.3664; neighbours 1 B at 1.47 Å, 5 La at 2.44–2.73 Å
O ×8 at 0.5000 0.6235 0.8924; neighbours 4 La at 2.34–2.50 Å
O ×8 at 0.0000 0.7169 0.9088; neighbours 5 La at 2.40–2.63 Å
O ×4 at 0.0000 0.5130 0.7500; neighbours 4 La at 2.38–2.43 Å
O ×4 at 0.0000 0.0000 0.0000; neighbours 6 La at 2.59–2.99 Å
Volume 248.5 Å³ per formula unit, formation energy -4465 kJ/mol

HoCr2O2
Space group I2_12_12_1 (No. 24), 40 atoms in the conventional cell
Cell: a = 6.930 Å, b = 8.701 Å, c = 9.504 Å
Ho ×4 at 0.7500 0.0962 0.5000; neighbours 4 O at 2.21–2.25 Å
Ho ×4 at 0.5000 0.7500 0.3792; neighbours 4 O at 2.20–2.25 Å
Cr ×8 at 0.1941 0.9089 0.1336; neighbours 3 O at 1.98–2.55 Å, 1 Cr at 2.59 Å
Cr ×8 at 0.0645 0.3477 0.1779; neighbours 2 Cr at 1.92–2.59 Å, 2 O at 1.99–2.05 Å
O ×8 at 0.4688 0.0330 0.9950; neighbours 3 Cr at 1.98–2.55 Å, 2 Ho at 2.25 Å
O ×8 at 0.2948 0.2950 0.2926; neighbours 2 Cr at 1.99–2.03 Å, 2 Ho at 2.20 Å
Volume 71.6 Å³ per formula unit, formation energy -786 kJ/mol

CoH8S2O12
Space group P-1 (No. 2), 46 atoms in the conventional cell
Cell: a = 5.877 Å, b = 7.619 Å, c = 10.443 Å, α = 83.45 °, β = 74.35 °, γ = 88.08 °
Co ×1 at 0.0000 0.0000 0.0000; neighbours 6 O at 1.89 Å
Co ×1 at 0.0000 0.5000 0.5000; neighbours 6 O at 1.89 Å
H ×2 at 0.0194 0.6875 0.9781; neighbours 1 O at 0.99 Å
H ×2 at 0.8106 0.1491 0.8391; neighbours 1 O at 1.00 Å
H ×2 at 0.8702 0.9527 0.8096; neighbours 1 O at 0.97 Å
H ×2 at 0.2729 0.7519 0.9678; neighbours 1 O at 0.98 Å
H ×2 at 0.6748 0.2947 0.6294; neighbours 1 O at 1.00 Å
H ×2 at 0.1905 0.4188 0.6796; neighbours 1 O at 0.99 Å
H ×2 at 0.1811 0.6239 0.6558; neighbours 1 O at 0.98 Å
H ×2 at 0.8783 0.1820 0.5395; neighbours 1 O at 0.97 Å
S ×2 at 0.3834 0.2788 0.8653; neighbours 4 O at 1.45–1.51 Å
S ×2 at 0.6248 0.7709 0.6297; neighbours 4 O at 1.43–1.49 Å
O ×2 at 0.3057 0.0974 0.9344; neighbours 1 S at 1.51 Å, 1 Co at 1.89 Å
O ×2 at 0.2173 0.4118 0.9240; neighbours 1 S at 1.45 Å
O ×2 at 0.1325 0.7854 0.9372; neighbours 2 H at 0.98–0.99 Å, 1 Co at 1.90 Å
O ×2 at 0.6195 0.3018 0.8821; neighbours 1 S at 1.46 Å
O ×2 at 0.9361 0.0565 0.8316; neighbours 2 H at 0.97–1.00 Å, 1 Co at 1.90 Å
O ×2 at 0.6826 0.7652 0.7607; neighbours 1 S at 1.49 Å
O ×2 at 0.4008 0.2839 0.7206; neighbours 1 S at 1.48 Å
O ×2 at 0.0881 0.5187 0.6590; neighbours 2 H at 0.98–0.99 Å, 1 Co at 1.89 Å
O ×2 at 0.3819 0.8028 0.6352; neighbours 1 S at 1.43 Å
O ×2 at 0.8482 0.2873 0.5852; neighbours 2 H at 0.97–1.00 Å, 1 Co at 1.89 Å
O ×2 at 0.7871 0.9195 0.5643; neighbours 1 S at 1.48 Å
O ×2 at 0.7018 0.6083 0.5647; neighbours 1 S at 1.48 Å, 1 Co at 1.90 Å
Volume 223.7 Å³ per formula unit, formation energy -2609 kJ/mol

Ce3Hf
Space group I4/mmm (No. 139), 8 atoms in the conventional cell
Cell: a = 4.757 Å, c = 9.705 Å
Ce ×4 at 0.0000 0.5000 0.2500; neighbours 14 Ce at 3.36–4.85 Å, 4 Hf at 3.40 Å
Ce ×2 at 0.0000 0.0000 0.5000; neighbours 4 Hf at 3.36 Å, 12 Ce at 3.40–4.76 Å
Hf ×2 at 0.0000 0.0000 0.0000; neighbours 12 Ce at 3.36–3.40 Å
Volume 109.8 Å³ per formula unit, formation energy 42 kJ/mol